## Lowest-energy products of mixtures of solids, 0 K (calculated, from a machine-learned potential)

6 HI + 2 Tl ⟶ 3 H2 + 2 TlI3   -260 ± 70 kJ/mol
HoBr3 + HBr: no products of lower energy found
TcO2 + Ga2O3: no products of lower energy found
2 TiI4 + Pb ⟶ PbI2 + 2 TiI3   -120 ± 20 kJ/mol
Y2Se3 + Os: no products of lower energy found
Rb2S + Pm ⟶ 2 Rb + PmS   -111 ± 13 kJ/mol
EuS + Pt: no products of lower energy found
Na2O + Au: no products of lower energy found
Pm2Se3 + Nd ⟶ NdSe + 2 PmSe   -181 ± 20 kJ/mol
PbO + As2O3 ⟶ PbAs2O4   -44 ± 11 kJ/mol

SnI2 + Hg: no products of lower energy found

Sc2Se3 + 3 Ba -> 2 Sc + 3 BaSe
Formation energies (kJ/mol): Sc2Se3 -950; Ba 0; Sc 0; BaSe -462.
ΔE = 2×(0) + 3×(-462) − 1×(-950) − 3×(0) = -436 ± 30 kJ/mol

AgF + Li -> Ag + LiF
Formation energies (kJ/mol): AgF -204; Li 0; Ag 0; LiF -620.
ΔE = 1×(0) + 1×(-620) − 1×(-204) − 1×(0) = -416 ± 6 kJ/mol

Tl2O + Ca -> 2 Tl + CaO
Formation energies (kJ/mol): Tl2O -162.5; Ca 0.0; Tl 0.0; CaO -635.3.
ΔE = 2×(0.0) + 1×(-635.3) − 1×(-162.5) − 1×(0.0) ≈ -473 ± 8 kJ/mol

ZnS + Y2S3: no products of lower energy found

3 GeS2 + 4 Pr -> 3 Ge + 2 Pr2S3
Formation energies (kJ/mol): GeS2 -127.6; Pr 0.0; Ge 0.0; Pr2S3 -1170.7.
ΔE = 3×(0.0) + 2×(-1170.7) − 3×(-127.6) − 4×(0.0) ≈ -1959 ± 40 kJ/mol

SrBr2 + LiBr: no products of lower energy found

Na2O + HfO2: no products of lower energy found

2 ZnTe + 3 Pt -> PtTe2 + 2 PtZn
Formation energies (kJ/mol): ZnTe -117.2; Pt 0.0; PtTe2 -114.0; PtZn -119.6.
ΔE = 1×(-114.0) + 2×(-119.6) − 2×(-117.2) − 3×(0.0) ≈ -119 ± 30 kJ/mol

PdS2 + PtS -> PdS + PtS2
Formation energies (kJ/mol): PdS2 -94; PtS -79; PdS -85; PtS2 -107.
ΔE = 1×(-85) + 1×(-107) − 1×(-94) − 1×(-79) = -19 ± 11 kJ/mol

PdS2 + W ⟶ Pd + WS2   -1.71 ± 0.14 eV
Cr2O3 + 3 Ca ⟶ 2 Cr + 3 CaO   -8.00 ± 0.16 eV
Pm2O3 + Ag: no products of lower energy found
2 TiBr4 + Ni ⟶ NiBr2 + 2 TiBr3   -0.77 ± 0.2 eV